## Crystal structures (computed, from a machine-learned potential, ±0.03 eV per atom)

### MoW2Te4S2
Space group P3m1 (No. 156), 9 atoms in the conventional cell
Cell: a = 3.377 Å, c = 30.155 Å
Te ×1; neighbours 3 Mo at 2.69 Å
Te ×1; neighbours 3 W at 2.70 Å
Te ×1; neighbours 3 W at 2.69 Å
Te ×1; neighbours 3 Mo at 2.69 Å
Mo ×1; neighbours 6 Te at 2.69 Å, 6 Mo at 3.38 Å
W ×1; neighbours 6 S at 2.46 Å
W ×1; neighbours 6 Te at 2.69 Å, 6 W at 3.38 Å
S ×1; neighbours 3 W at 2.46 Å
S ×1; neighbours 3 W at 2.46 Å
Volume 297.8 Å³ per formula unit, formation energy -3.18 eV per formula unit

### MoW3Te2S6
Space group P3m1 (No. 156), 12 atoms in the conventional cell
Cell: a = 3.233 Å, c = 35.014 Å
Te ×1; neighbours 3 W at 2.68 Å, 6 Te at 3.23 Å
Te ×1; neighbours 3 W at 2.68 Å, 6 Te at 3.23 Å
Mo ×1; neighbours 6 S at 2.42 Å
W ×1; neighbours 6 S at 2.42 Å
W ×1; neighbours 6 Te at 2.68 Å, 6 W at 3.23 Å
W ×1; neighbours 6 S at 2.42 Å
S ×1; neighbours 3 W at 2.42 Å
S ×1; neighbours 3 Mo at 2.42 Å
S ×1; neighbours 3 W at 2.42 Å
S ×1; neighbours 3 Mo at 2.42 Å
S ×1; neighbours 3 W at 2.42 Å
S ×1; neighbours 3 W at 2.42 Å
Volume 317.0 Å³ per formula unit, formation energy -7.66 eV per formula unit